# Relaxed crystal structure (calculated, from a machine-learned potential, ±0.05 eV per atom)

Ce2Ni15Si2
Space group P6_3/mmc (No. 194), 38 atoms in the conventional cell
Cell: a = 8.219 Å, c = 8.185 Å
Ce ×2 at 0.0000 0.0000 0.7500; neighbours 18 Ni at 2.87–3.23 Å, 5 Ce at 4.09–4.75 Å
Ce ×2 at 0.6667 0.3333 0.2500; neighbours 2 Si at 2.90 Å, 18 Ni at 2.92–3.13 Å, 3 Ce at 4.75 Å
Si ×4 at 0.6667 0.3333 0.8959; neighbours 1 Si at 2.39 Å, 12 Ni at 2.52–2.73 Å, 1 Ce at 2.90 Å
Ni ×6 at 0.5000 0.0000 0.0000; neighbours 8 Ni at 2.37–2.41 Å, 2 Si at 2.52 Å, 2 Ce at 3.13 Å
Ni ×12 at 0.3665 0.0370 0.7500; neighbours 8 Ni at 2.40–2.53 Å, 2 Si at 2.73 Å, 2 Ce at 2.87–2.92 Å
Ni ×12 at 0.8324 0.6649 0.0169; neighbours 8 Ni at 2.37–2.53 Å, 1 Si at 2.56 Å, 3 Ce at 3.03–3.23 Å
Volume 239.4 Å³ per formula unit, formation energy -5.23 eV per formula unit

# Relaxed crystal structures (±1.2 kcal/mol per atom)

CeNi9Si4
Space group I4/mcm (No. 140), 56 atoms in the conventional cell
Cell: a = 7.797 Å, c = 11.380 Å
Ce ×4 at 0.5000 0.5000 0.2500; neighbours 16 Ni at 3.15–3.30 Å, 8 Si at 3.26 Å
Si ×16 at 0.8291 0.3291 0.1175; neighbours 9 Ni at 2.30–2.50 Å, 2 Ce at 3.26 Å
Ni ×16 at 0.7036 0.5697 0.0000; neighbours 6 Ni at 2.37–2.52 Å, 4 Si at 2.44–2.50 Å, 2 Ce at 3.30 Å
Ni ×16 at 0.6300 0.1300 0.1848; neighbours 4 Si at 2.30–2.49 Å, 7 Ni at 2.51–3.03 Å, 2 Ce at 3.15 Å
Ni ×4 at 0.5000 0.0000 0.5000; neighbours 4 Si at 2.31 Å, 8 Ni at 2.37–2.54 Å
Volume 173.0 Å³ per formula unit, formation energy -192 kcal/mol
Same arrangement of atoms: SrCu9Si4, LaNi9Si4

Ce14Ni6Si11
Space group C2/m (No. 12), 124 atoms in the conventional cell
Cell: a = 33.927 Å, b = 4.191 Å, c = 21.143 Å, β = 113.08 °
Ce ×4 at 0.7114 0.0000 0.4250; neighbours 2 Ni at 2.94 Å, 5 Si at 3.07–3.21 Å, 10 Ce at 3.62–4.22 Å
Ce ×4 at 0.7863 0.5000 0.3742; neighbours 2 Ni at 2.90 Å, 5 Si at 3.10–3.26 Å, 10 Ce at 3.59–4.24 Å
Ce ×4 at 0.7121 0.0000 0.0243; neighbours 2 Ni at 2.86–2.93 Å, 5 Si at 3.05–3.18 Å, 10 Ce at 3.76–4.31 Å
Ce ×4 at 0.6062 0.5000 0.7809; neighbours 2 Ni at 2.95 Å, 5 Si at 2.99–3.56 Å, 10 Ce at 3.61–4.19 Å
Ce ×4 at 0.6091 0.5000 0.9624; neighbours 6 Si at 3.10–3.26 Å, 6 Ni at 3.17–3.20 Å, 8 Ce at 3.80–4.19 Å
Ce ×4 at 0.9970 0.5000 0.3178; neighbours 2 Ni at 2.91 Å, 5 Si at 3.04–3.24 Å, 10 Ce at 3.62–4.19 Å
Ce ×4 at 0.7094 0.0000 0.8235; neighbours 1 Ni at 2.96 Å, 5 Si at 3.05–3.12 Å, 11 Ce at 3.86–4.24 Å
Ce ×4 at 0.6139 0.0000 0.6469; neighbours 2 Ni at 2.98 Å, 6 Si at 3.04–3.09 Å, 9 Ce at 3.59–4.19 Å
Ce ×4 at 0.7123 0.0000 0.2284; neighbours 1 Ni at 2.93 Å, 5 Si at 3.08–3.19 Å, 11 Ce at 3.74–4.31 Å
Ce ×4 at 0.8921 0.5000 0.7175; neighbours 2 Ni at 2.94 Å, 5 Si at 3.04–3.25 Å, 10 Ce at 3.60–4.19 Å
Ce ×4 at 0.6139 0.5000 0.1480; neighbours 2 Ni at 2.99 Å, 6 Si at 3.00–3.23 Å, 9 Ce at 3.60–4.19 Å
Ce ×4 at 0.8908 0.5000 0.5370; neighbours 6 Si at 3.09–3.18 Å, 6 Ni at 3.17–3.19 Å, 8 Ce at 3.80–4.19 Å
Ce ×2 at 0.0000 0.5000 0.5000; neighbours 4 Ni at 3.14 Å, 8 Si at 3.14–3.19 Å, 8 Ce at 3.81–4.19 Å
Ce ×4 at 0.5034 0.5000 0.1824; neighbours 2 Ni at 2.92 Å, 5 Si at 3.04–3.25 Å, 10 Ce at 3.62–4.19 Å
Ce ×2 at 0.0000 0.0000 0.0000; neighbours 4 Ni at 3.14 Å, 8 Si at 3.15–3.19 Å, 8 Ce at 3.81–4.19 Å
Si ×4 at 0.9323 0.5000 0.1570; neighbours 2 Ni at 2.38–2.41 Å, 7 Ce at 3.03–3.24 Å
Si ×4 at 0.8142 0.0000 0.4917; neighbours 2 Ni at 2.37–2.40 Å, 7 Ce at 3.07–3.21 Å
Si ×4 at 0.9252 0.5000 0.9639; neighbours 2 Ni at 2.29–2.36 Å, 1 Si at 2.44 Å, 6 Ce at 3.05–3.15 Å
Si ×4 at 0.5747 0.5000 0.5356; neighbours 2 Ni at 2.29–2.34 Å, 1 Si at 2.44 Å, 6 Ce at 3.04–3.14 Å
Si ×4 at 0.9570 0.0000 0.3788; neighbours 1 Ni at 2.35 Å, 1 Si at 2.44 Å, 7 Ce at 3.04–3.21 Å
Si ×4 at 0.9569 0.5000 0.8786; neighbours 1 Ni at 2.36 Å, 1 Si at 2.44 Å, 7 Ce at 3.04–3.25 Å
Si ×4 at 0.6818 0.5000 0.3062; neighbours 1 Ni at 2.46 Å, 8 Ce at 3.08–3.26 Å
Si ×4 at 0.6906 0.5000 0.1103; neighbours 2 Ni at 2.44 Å, 7 Ce at 3.00–3.26 Å
Si ×4 at 0.8145 0.0000 0.2902; neighbours 1 Ni at 2.45 Å, 8 Ce at 3.05–3.56 Å
Si ×4 at 0.8141 0.0000 0.0902; neighbours 2 Ni at 2.46 Å, 7 Ce at 2.99–3.21 Å
Si ×4 at 0.5682 0.5000 0.3435; neighbours 2 Ni at 2.39–2.41 Å, 7 Ce at 3.04–3.25 Å
Ni ×4 at 0.6452 0.5000 0.3862; neighbours 3 Si at 2.40–2.46 Å, 6 Ce at 2.94–3.17 Å
Ni ×4 at 0.6504 0.0000 0.0854; neighbours 3 Si at 2.36–2.44 Å, 6 Ce at 2.86–3.20 Å
Ni ×4 at 0.5321 0.5000 0.4205; neighbours 3 Si at 2.29–2.39 Å, 6 Ce at 2.91–3.19 Å
Ni ×4 at 0.5325 0.0000 0.9208; neighbours 3 Si at 2.29–2.38 Å, 6 Ce at 2.92–3.18 Å
Ni ×4 at 0.8552 0.5000 0.1145; neighbours 3 Si at 2.41–2.46 Å, 6 Ce at 2.93–3.17 Å
Ni ×4 at 0.8504 0.0000 0.4158; neighbours 3 Si at 2.34–2.45 Å, 6 Ce at 2.90–3.18 Å
Volume 691.3 Å³ per formula unit, formation energy -548 kcal/mol

Ce3Ni2Si8
Space group Cmmm (No. 65), 26 atoms in the conventional cell
Cell: a = 4.119 Å, b = 25.914 Å, c = 4.232 Å
Ce ×2 at 0.5000 0.0000 0.5000; neighbours 16 Si at 3.17–3.27 Å, 2 Ni at 3.45 Å, 4 Ce at 4.12–4.23 Å
Ce ×4 at 0.0000 0.8131 0.0000; neighbours 11 Si at 3.11–3.68 Å, 4 Ni at 3.26 Å, 6 Ce at 3.86–4.23 Å
Si ×4 at 0.0000 0.9056 0.5000; neighbours 2 Ni at 2.29 Å, 2 Si at 2.47 Å, 4 Ce at 3.20 Å
Si ×4 at 0.0000 0.7241 0.5000; neighbours 1 Ni at 2.36 Å, 2 Si at 2.46 Å, 6 Ce at 3.11–3.13 Å
Si ×4 at 0.0000 0.5962 0.0000; neighbours 2 Ni at 2.32 Å, 2 Si at 2.45 Å, 4 Ce at 3.13–3.27 Å
Si ×4 at 0.0000 0.9550 0.0000; neighbours 5 Si at 2.33–2.47 Å, 5 Ce at 3.17–3.68 Å
Ni ×4 at 0.0000 0.6332 0.5000; neighbours 5 Si at 2.29–2.36 Å, 5 Ce at 3.26–3.45 Å
Volume 225.9 Å³ per formula unit, formation energy -194 kcal/mol

CeNi9Si2
Space group I4_1/amd (No. 141), 48 atoms in the conventional cell, origin choice 2
Cell: a = 9.766 Å, c = 6.173 Å
Ce ×4 at 0.5000 0.2500 0.6250; neighbours 18 Ni at 3.02–3.17 Å, 4 Si at 3.36 Å
Si ×8 at 0.5000 0.0000 0.0000; neighbours 10 Ni at 2.33–2.56 Å, 2 Ce at 3.36 Å
Ni ×4 at 0.5000 0.7500 0.8750; neighbours 4 Si at 2.56 Å, 8 Ni at 2.60 Å, 2 Ce at 3.09 Å
Ni ×32 at 0.2028 0.6257 0.4368; neighbours 2 Si at 2.33–2.36 Å, 8 Ni at 2.41–2.60 Å, 2 Ce at 3.02–3.17 Å
Volume 147.2 Å³ per formula unit, formation energy -132 kcal/mol
Same arrangement of atoms: SmCo9Si2, NdCo9Si2

CeNiSi
Space group P-6m2 (No. 187), 3 atoms in the conventional cell
Cell: a = 4.087 Å, c = 3.965 Å
Ce ×1 at 0.3333 0.6667 0.5000; neighbours 6 Si at 3.08 Å, 6 Ni at 3.08 Å, 8 Ce at 3.97–4.09 Å
Si ×1 at 0.0000 0.0000 0.0000; neighbours 3 Ni at 2.36 Å, 6 Ce at 3.08 Å
Ni ×1 at 0.6667 0.3333 0.0000; neighbours 3 Si at 2.36 Å, 6 Ce at 3.08 Å
Volume 57.4 Å³ per formula unit, formation energy -54 kcal/mol
Same arrangement of atoms: CeCuGe, LaNiAs, LaCuSn, NdCuSi

CeNi4Si
Space group Cmmm (No. 65), 12 atoms in the conventional cell
Cell: a = 5.072 Å, b = 8.157 Å, c = 3.993 Å
Ce ×2 at 0.0000 0.0000 0.5000; neighbours 14 Ni at 2.77–3.12 Å, 4 Si at 3.23 Å, 8 Ce at 3.99–5.07 Å
Si ×2 at 0.5000 0.0000 0.0000; neighbours 8 Ni at 2.39 Å, 4 Ce at 3.23 Å
Ni ×4 at 0.5000 0.1603 0.5000; neighbours 2 Si at 2.39 Å, 7 Ni at 2.48–2.93 Å, 3 Ce at 2.77–2.85 Å
Ni ×4 at 0.2500 0.7500 0.0000; neighbours 2 Si at 2.40 Å, 6 Ni at 2.48–2.54 Å, 4 Ce at 3.12 Å
Volume 82.6 Å³ per formula unit, formation energy -82 kcal/mol